Crystal structure (calculated, from a machine-learned potential, ±3 kJ/mol per atom)

Li9NiSi2O10
Space group P1 (No. 1), 44 atoms in the conventional cell
Cell: a = 5.229 Å, b = 5.663 Å, c = 15.048 Å, α = 97.52 °, β = 98.17 °, γ = 93.12 °
Li ×1 at 0.8977 0.3967 0.6958; neighbours 4 O at 1.80–2.39 Å
Li ×1 at 0.2583 0.5580 0.6141; neighbours 4 O at 1.81–2.13 Å
Li ×1 at 0.8225 0.5350 0.8821; neighbours 4 O at 1.89–1.93 Å
Li ×1 at 0.4927 0.1694 0.2456; neighbours 3 O at 1.82–1.94 Å
Li ×1 at 0.8538 0.3065 0.5404; neighbours 4 O at 1.86–2.09 Å
Li ×1 at 0.3076 0.6318 0.9899; neighbours 3 O at 1.83–1.93 Å
Li ×1 at 0.7101 0.0468 0.7482; neighbours 4 O at 1.89–2.06 Å
Li ×1 at 0.0363 0.9606 0.2602; neighbours 4 O at 1.79–2.08 Å
Li ×1 at 0.8155 0.0315 0.3896; neighbours 4 O at 1.85–2.04 Å
Li ×1 at 0.2534 0.0993 0.6218; neighbours 4 O at 1.85–2.40 Å
Li ×1 at 0.0599 0.8174 0.7225; neighbours 5 O at 1.93–2.26 Å
Li ×1 at 0.6792 0.4135 0.0182; neighbours 3 O at 1.92–2.00 Å
Li ×1 at 0.1545 0.8020 0.4700; neighbours 4 O at 1.94–2.03 Å
Li ×1 at 0.4736 0.7444 0.8078; neighbours 4 O at 1.90–2.32 Å
Li ×1 at 0.4389 0.7783 0.3643; neighbours 4 O at 1.98–2.14 Å
Li ×1 at 0.1669 0.4343 0.1159; neighbours 4 O at 1.87–1.98 Å
Li ×1 at 0.8068 0.5144 0.3884; neighbours 4 O at 1.84–2.08 Å
Li ×1 at 0.0508 0.4127 0.2660; neighbours 4 O at 1.83–2.43 Å
Si ×1 at 0.2830 0.3053 0.8159; neighbours 4 O at 1.62–1.67 Å
Si ×1 at 0.3168 0.2807 0.4337; neighbours 4 O at 1.61–1.65 Å
Si ×1 at 0.6779 0.6556 0.1935; neighbours 4 O at 1.61–1.69 Å
Si ×1 at 0.7162 0.8247 0.5712; neighbours 4 O at 1.62–1.67 Å
Ni ×1 at 0.0047 0.9609 0.0907; neighbours 4 O at 1.75–1.94 Å
Ni ×1 at 0.9555 0.0070 0.9117; neighbours 4 O at 1.76–1.91 Å
O ×1 at 0.8608 0.6128 0.6177; neighbours 1 Si at 1.63 Å, 4 Li at 1.80–2.13 Å
O ×1 at 0.9752 0.7653 0.9843; neighbours 2 Ni at 1.81–1.86 Å, 2 Li at 1.93 Å
O ×1 at 0.2615 0.4814 0.7384; neighbours 1 Si at 1.63 Å, 4 Li at 1.90–2.25 Å
O ×1 at 0.6254 0.2800 0.4326; neighbours 1 Si at 1.62 Å, 3 Li at 1.84–1.87 Å
O ×1 at 0.1412 0.1694 0.1837; neighbours 1 Ni at 1.75 Å, 4 Li at 1.86–1.94 Å
O ×1 at 0.9829 0.2605 0.8402; neighbours 1 Si at 1.67 Å, 3 Li at 1.89–2.39 Å, 1 Ni at 1.91 Å
O ×1 at 0.2222 0.2919 0.5316; neighbours 1 Si at 1.61 Å, 3 Li at 1.81–1.95 Å
O ×1 at 0.4739 0.4531 0.9029; neighbours 1 Si at 1.63 Å, 4 Li at 1.89–2.32 Å
O ×1 at 0.3705 0.0465 0.7775; neighbours 1 Si at 1.62 Å, 4 Li at 1.89–2.40 Å
O ×1 at 0.1853 0.0241 0.3764; neighbours 1 Si at 1.65 Å, 4 Li at 1.79–2.02 Å
O ×1 at 0.9737 0.2017 0.0173; neighbours 2 Ni at 1.80–1.86 Å, 2 Li at 1.97–2.00 Å
O ×1 at 0.8582 0.0715 0.6365; neighbours 1 Si at 1.67 Å, 5 Li at 1.93–2.26 Å
O ×1 at 0.6429 0.8927 0.2622; neighbours 1 Si at 1.62 Å, 4 Li at 1.82–2.14 Å
O ×1 at 0.7727 0.8070 0.4667; neighbours 1 Si at 1.63 Å, 4 Li at 1.85–2.14 Å
O ×1 at 0.4803 0.5849 0.0997; neighbours 1 Si at 1.62 Å, 3 Li at 1.83–1.92 Å
O ×1 at 0.8412 0.7977 0.8151; neighbours 1 Ni at 1.76 Å, 4 Li at 1.91–1.94 Å
O ×1 at 0.4096 0.8227 0.5780; neighbours 1 Si at 1.62 Å, 3 Li at 1.84–1.94 Å
O ×1 at 0.9719 0.7019 0.1615; neighbours 1 Si at 1.69 Å, 3 Li at 1.92–2.43 Å, 1 Ni at 1.94 Å
O ×1 at 0.7001 0.4430 0.2545; neighbours 1 Si at 1.61 Å, 3 Li at 1.82–1.99 Å
O ×1 at 0.2012 0.5050 0.3842; neighbours 1 Si at 1.65 Å, 4 Li at 1.83–2.08 Å
Volume 218.1 Å³ per formula unit, formation energy −5058 kJ/mol